# XTiGe, X = La, Ce, Pr, Nd, Sm, Gd, Tb, Dy, Ho, Er and Tm, space group P4/nmm (No. 129) (calculated, machine-learned potential, ±1.2 kcal/mol per atom)

compound,a (Å),c (Å),X–Ge distance (Å),formation energy (kcal/mol)
LaTiGe,4.150,8.080,3.12,-47
CeTiGe,4.100,7.882,3.06,-49
PrTiGe,4.108,7.911,3.06,-50
NdTiGe,4.095,7.871,3.04,-50
SmTiGe,4.076,7.772,3.01,-51
GdTiGe,4.056,7.711,3.00,-52
TbTiGe,4.041,7.665,2.97,-53
DyTiGe,4.032,7.620,2.95,-54
HoTiGe,4.022,7.585,2.94,-54
ErTiGe,4.013,7.551,2.93,-54
TmTiGe,4.006,7.522,2.92,-54

* * *

# GTiGe, G = Ce, Sm, Gd and Tb, space group I4/mmm (No. 139) (±0.05 eV per atom)

| compound | a (Å) | c (Å) | volume per formula unit (Å³) | energy of formation (eV per formula unit) |
| --- | --- | --- | --- | --- |
| CeTiGe | 4.089 | 15.848 | 66.2 | -2.06 |
| SmTiGe | 4.072 | 15.590 | 64.6 | -2.17 |
| GdTiGe | 4.049 | 15.482 | 63.4 | -2.22 |
| TbTiGe | 4.036 | 15.380 | 62.6 | -2.23 |

* * *

# GTm3S6, G = La, Ce, Pr and Nd, space group P2_1/m (No. 11) (±0.03 eV/atom)

| compound | a (Å) | b (Å) | c (Å) | β (°) | volume per formula unit (Å³) | energy of formation (eV/atom) |
| --- | --- | --- | --- | --- | --- | --- |
| LaTm3S6 | 10.926 | 3.967 | 11.231 | 108.7 | 230.6 | -2.428 |
| CeTm3S6 | 10.907 | 3.944 | 11.202 | 108.6 | 228.3 | -2.417 |
| PrTm3S6 | 10.890 | 3.935 | 11.182 | 108.6 | 227.1 | -2.404 |
| NdTm3S6 | 10.880 | 3.926 | 11.173 | 108.6 | 226.2 | -2.400 |

* * *

# ETmO3, E = La, Ce, Sm, Eu, Gd and Tb, space group Pnma (No. 62) (±3 kJ/mol per atom)

compound: LaTmO3, CeTmO3, SmTmO3, EuTmO3, GdTmO3, TbTmO3
a (Å): 6.037, 6.013, 5.945, 5.932, 5.918, 5.890
b (Å): 8.404, 8.353, 8.301, 8.299, 8.296, 8.296
c (Å): 5.827, 5.784, 5.685, 5.672, 5.648, 5.622
volume per formula unit (Å³): 73.9, 72.6, 70.1, 69.8, 69.3, 68.7
E–O distance (Å): 2.37, 2.34, 2.28, 2.27, 2.26, 2.24
energy of formation (kJ/mol): -1856, -1852, -1839, -1761, -1844, -1849